Crystal structures (computed, from a machine-learned potential, ±0.07 eV/atom)

### U20Si16C3
Space group P6/mmm (No. 191), 39 atoms in the conventional cell
Cell: a = 10.327 Å, c = 7.966 Å
U ×1 at 0.0000 0.0000 0.0000; neighbours 12 Si at 3.06 Å, 8 U at 3.87–3.98 Å
U ×1 at 0.0000 0.0000 0.5000; neighbours 12 Si at 3.08 Å, 8 U at 3.77–3.98 Å
U ×6 at 0.0000 0.5000 0.2918; neighbours 1 C at 2.32 Å, 4 Si at 2.85–2.99 Å, 10 U at 3.15–4.65 Å
U ×6 at 0.4323 0.2161 0.0000; neighbours 2 C at 2.65 Å, 6 Si at 2.93 Å, 11 U at 3.53–3.98 Å
U ×6 at 0.4216 0.2108 0.5000; neighbours 6 Si at 2.91–2.92 Å, 11 U at 3.15–3.98 Å
Si ×4 at 0.6667 0.3333 0.2570; neighbours 9 U at 2.92–2.99 Å
Si ×12 at 0.0000 0.7735 0.2479; neighbours 2 Si at 2.34 Å, 7 U at 2.85–3.08 Å
C ×3 at 0.0000 0.5000 0.0000; neighbours 6 U at 2.32–2.65 Å
Volume 735.7 Å³ per formula unit, formation energy -0.487 eV/atom

### U3Si2C3
Space group I4/mmm (No. 139), 16 atoms in the conventional cell
Cell: a = 3.691 Å, c = 19.008 Å
U ×4 at 0.0000 0.0000 0.6847; neighbours 4 C at 2.22 Å, 4 Si at 3.11 Å, 9 U at 3.51–3.69 Å
U ×2 at 0.5000 0.5000 0.0000; neighbours 4 C at 2.61 Å, 8 Si at 3.18 Å, 6 U at 3.51–3.69 Å
Si ×4 at 0.5000 0.5000 0.5960; neighbours 1 C at 1.82 Å, 8 U at 3.11–3.18 Å
C ×4 at 0.0000 0.5000 0.7500; neighbours 4 U at 2.22 Å
C ×2 at 0.5000 0.5000 0.5000; neighbours 2 Si at 1.82 Å, 4 U at 2.61 Å
Volume 129.5 Å³ per formula unit, formation energy -0.145 eV/atom


Crystal structures (±1.5 kcal/mol per atom)

### U3Si2C2
Space group I4/mmm (No. 139), 14 atoms in the conventional cell
Cell: a = 3.564 Å, c = 18.163 Å
U ×4; neighbours 5 C at 2.29–2.53 Å, 4 Si at 3.00 Å, 13 U at 3.26–4.83 Å
U ×2; neighbours 8 Si at 3.00 Å, 14 U at 3.26–4.83 Å
Si ×4; neighbours 1 C at 1.90 Å, 8 U at 3.00 Å
C ×4; neighbours 1 Si at 1.90 Å, 5 U at 2.29–2.53 Å
Volume 115.3 Å³ per formula unit, formation energy −69 kcal/mol

### V6SiC
Space group Pm-3 (No. 200), 8 atoms in the conventional cell
Cell: a = 4.566 Å
V ×6; neighbours 10 V at 2.25–2.80 Å, 2 C at 2.54 Å, 2 Si at 2.56 Å
Si ×1; neighbours 12 V at 2.56 Å
C ×1; neighbours 12 V at 2.54 Å
Volume 95.2 Å³ per formula unit, formation energy −6 kcal/mol

### Y20Si12C
Space group P2/m (No. 10), 33 atoms in the conventional cell
Cell: a = 6.358 Å, b = 14.549 Å, c = 8.403 Å, β = 90.03 °
Y ×2; neighbours 6 Si at 3.02–3.04 Å, 9 Y at 3.18–4.74 Å
Y ×2; neighbours 6 Si at 2.99–3.02 Å, 8 Y at 3.18–3.64 Å
Y ×2; neighbours 6 Si at 3.01–3.07 Å, 9 Y at 3.18–4.73 Å
Y ×2; neighbours 6 Si at 2.99–3.06 Å, 8 Y at 3.18–3.65 Å
Y ×2; neighbours 5 Si at 2.90–3.51 Å, 10 Y at 3.52–3.81 Å
Y ×2; neighbours 1 C at 2.46 Å, 5 Si at 2.93–3.65 Å, 10 Y at 3.43–3.96 Å
Y ×4; neighbours 5 Si at 2.90–3.45 Å, 10 Y at 3.51–3.81 Å
Y ×4; neighbours 1 C at 2.46 Å, 5 Si at 2.92–3.61 Å, 10 Y at 3.43–3.97 Å
Si ×2; neighbours 9 Y at 2.92–3.65 Å
Si ×2; neighbours 9 Y at 2.91–3.51 Å
Si ×4; neighbours 9 Y at 2.93–3.61 Å
Si ×4; neighbours 9 Y at 2.90–3.45 Å
C ×1; neighbours 6 Y at 2.46 Å
Volume 777.3 Å³ per formula unit, formation energy −611 kcal/mol

### SmC10
Space group Im-3 (No. 204), 132 atoms in the conventional cell
Cell: a = 10.875 Å
Sm ×12; neighbours 22 C at 2.94–3.24 Å, 5 Sm at 3.87–4.77 Å
C ×24; neighbours 3 C at 1.44 Å, 3 Sm at 3.02–3.15 Å
C ×48; neighbours 3 C at 1.44 Å, 2 Sm at 3.04–3.10 Å
C ×48; neighbours 3 C at 1.42 Å, 2 Sm at 2.94–3.24 Å
Volume 107.2 Å³ per formula unit, formation energy 49 kcal/mol

### Sm3SnC
Space group Pmmm (No. 47), 5 atoms in the conventional cell
Cell: a = 3.581 Å, b = 4.947 Å, c = 6.780 Å
Sm ×2; neighbours 2 C at 2.49 Å, 12 Sm at 3.31–4.95 Å, 4 Sn at 3.47 Å
Sm ×1; neighbours 2 C at 2.47 Å, 2 Sn at 3.39 Å, 12 Sm at 3.51–4.95 Å
Sn ×1; neighbours 10 Sm at 3.39–3.47 Å
C ×1; neighbours 6 Sm at 2.47–2.49 Å
Volume 120.1 Å³ per formula unit, formation energy −67 kcal/mol

### Sm3TlC
Space group Pm-3m (No. 221), 5 atoms in the conventional cell
Cell: a = 4.975 Å
Sm ×3; neighbours 2 C at 2.49 Å, 4 Tl at 3.52 Å, 8 Sm at 3.52 Å
Tl ×1; neighbours 12 Sm at 3.52 Å
C ×1; neighbours 6 Sm at 2.49 Å
Volume 123.2 Å³ per formula unit, formation energy −60 kcal/mol